Relaxed crystal structure (calculated, from a machine-learned potential, ±0.03 eV/atom)

Cs3NO4
Space group Pbca (No. 61), 64 atoms in the conventional cell
Cell: a = 10.497 Å, b = 10.807 Å, c = 11.670 Å
Cs ×8; neighbours 7 O at 2.85–4.01 Å
Cs ×8; neighbours 8 O at 2.93–3.55 Å
Cs ×8; neighbours 8 O at 2.98–3.99 Å
N ×8; neighbours 4 O at 1.38 Å
O ×8; neighbours 1 N at 1.38 Å, 5 Cs at 2.87–3.99 Å
O ×8; neighbours 1 N at 1.38 Å, 6 Cs at 2.88–4.01 Å
O ×8; neighbours 1 N at 1.39 Å, 6 Cs at 2.85–3.46 Å
O ×8; neighbours 1 N at 1.39 Å, 6 Cs at 2.95–3.55 Å
Volume 165.5 Å³ per formula unit, formation energy −1.161 eV/atom

* * *

Relaxed crystal structures (±0.04 eV/atom)

### CsNO2
Space group P3_121 (No. 152), 12 atoms in the conventional cell
Cell: a = 5.848 Å, c = 7.806 Å
Cs ×3 at 0.0000 0.6989 0.6667
N ×3 at 0.6864 0.0000 0.8333
O ×6 at 0.8915 0.5166 0.0505
Volume 77.1 Å³ per formula unit, formation energy −1.017 eV/atom

### CsNO3
Space group Pmmn (No. 59), 10 atoms in the conventional cell, origin choice 2
Cell: a = 5.493 Å, b = 6.088 Å, c = 5.020 Å
Cs ×2 at 0.2500 0.2500 0.0968
N ×2 at 0.7500 0.2500 0.5085
O ×4 at 0.2500 0.9279 0.6162
O ×2 at 0.2500 0.7500 0.2416
Volume 83.9 Å³ per formula unit, formation energy −1.073 eV/atom

### Cs2UN4O14
Space group P2_1/c (No. 14), 42 atoms in the conventional cell
Cell: a = 6.720 Å, b = 7.787 Å, c = 13.121 Å, β = 111.00 °
Cs ×4 at 0.1694 0.5129 0.3367
U ×2 at 0.5000 0.5000 0.0000
N ×4 at 0.2505 0.2222 0.1076
N ×4 at 0.3240 0.7298 0.1266
O ×4 at 0.5755 0.7524 0.4104
O ×4 at 0.2424 0.0032 0.3971
O ×4 at 0.2532 0.8238 0.1783
O ×4 at 0.3179 0.5678 0.1324
O ×4 at 0.4132 0.7861 0.0622
O ×4 at 0.2591 0.2180 0.2026
O ×4 at 0.0854 0.1958 0.0292
Volume 320.5 Å³ per formula unit, formation energy −1.235 eV/atom